Lowest-energy products of mixtures of solids, 0 K (calculated, from a machine-learned potential)

CeSe2 + Zr = CeSe + ZrSe   -38 ± 4 kcal/mol
SnI2 + ErI3: no products of lower energy found